Relaxed crystal structures (calculated, machine-learned potential, ±5 kJ/mol per atom)

### Na2H15AsO11
Space group P2_1/c (No. 14), 116 atoms in the conventional cell
Cell: a = 9.363 Å, b = 10.862 Å, c = 13.402 Å, β = 128.59 °
Na ×4; neighbours 6 O at 2.33–2.44 Å
Na ×4; neighbours 6 O at 2.33–2.45 Å
As ×4; neighbours 4 O at 1.67–1.74 Å
H ×4; neighbours 1 O at 0.99 Å
H ×4; neighbours 1 O at 0.98 Å
H ×4; neighbours 1 O at 0.97 Å
H ×4; neighbours 1 O at 0.98 Å
H ×4; neighbours 1 O at 0.98 Å
H ×4; neighbours 1 O at 0.97 Å
H ×4; neighbours 1 O at 0.97 Å
H ×4; neighbours 1 O at 0.97 Å
H ×4; neighbours 1 O at 0.97 Å
H ×4; neighbours 1 O at 0.98 Å
H ×4; neighbours 1 O at 0.98 Å
H ×4; neighbours 1 O at 0.98 Å
H ×4; neighbours 1 O at 0.98 Å
H ×4; neighbours 1 O at 0.98 Å
H ×4; neighbours 1 O at 0.97 Å
O ×4; neighbours 2 H at 0.97 Å, 2 Na at 2.41–2.43 Å
O ×4; neighbours 2 H at 0.98 Å, 1 Na at 2.33 Å
O ×4; neighbours 2 H at 0.98 Å, 1 Na at 2.35 Å
O ×4; neighbours 1 As at 1.67 Å
O ×4; neighbours 1 As at 1.68 Å
O ×4; neighbours 1 As at 1.67 Å
O ×4; neighbours 1 H at 0.99 Å, 1 As at 1.74 Å
O ×4; neighbours 2 H at 0.97 Å, 2 Na at 2.33–2.40 Å
O ×4; neighbours 2 H at 0.98 Å, 2 Na at 2.43–2.45 Å
O ×4; neighbours 2 H at 0.97 Å, 2 Na at 2.39–2.44 Å
O ×4; neighbours 2 H at 0.97 Å, 2 Na at 2.35–2.37 Å
Volume 266.3 Å³ per formula unit, formation energy -3665 kJ/mol

### MgCu2Al4O8
Space group Imm2 (No. 44), 30 atoms in the conventional cell
Cell: a = 5.622 Å, b = 5.735 Å, c = 9.085 Å
Mg ×2; neighbours 4 O at 1.91–2.08 Å
Al ×4; neighbours 6 O at 1.86–2.11 Å
Al ×4; neighbours 5 O at 1.82–1.90 Å
Cu ×2; neighbours 4 O at 2.07 Å
Cu ×2; neighbours 4 O at 1.88–2.14 Å
O ×4; neighbours 2 Al at 1.86 Å, 1 Cu at 1.88 Å, 1 Mg at 2.08 Å
O ×4; neighbours 3 Al at 1.90–1.97 Å, 2 Cu at 2.07–2.14 Å
O ×4; neighbours 3 Al at 1.82–1.93 Å, 1 Cu at 2.09 Å
O ×4; neighbours 3 Al at 1.89–2.11 Å, 1 Mg at 1.91 Å
Volume 146.5 Å³ per formula unit, formation energy -3755 kJ/mol

### Li3La8Cr3Ti9O36
Space group P1 (No. 1), 59 atoms in the conventional cell
Cell: a = 5.428 Å, b = 5.525 Å, c = 22.912 Å, α = 89.90 °, β = 89.85 °, γ = 89.87 °
Li ×1; neighbours 5 O at 2.12–2.33 Å
Li ×1; neighbours 5 O at 2.09–2.37 Å
Li ×1; neighbours 5 O at 2.12–2.22 Å
La ×1; neighbours 12 O at 2.43–3.13 Å
La ×1; neighbours 12 O at 2.42–3.11 Å
La ×1; neighbours 12 O at 2.40–3.13 Å
La ×1; neighbours 12 O at 2.41–3.20 Å
La ×1; neighbours 12 O at 2.30–3.22 Å
La ×1; neighbours 12 O at 2.34–3.19 Å
La ×1; neighbours 12 O at 2.32–3.20 Å
La ×1; neighbours 12 O at 2.43–3.19 Å
Ti ×1; neighbours 6 O at 1.85–2.10 Å
Ti ×1; neighbours 6 O at 1.83–2.09 Å
Ti ×1; neighbours 6 O at 1.85–2.09 Å
Ti ×1; neighbours 6 O at 1.82–2.06 Å
Ti ×1; neighbours 6 O at 1.86–2.03 Å
Ti ×1; neighbours 6 O at 1.85–2.09 Å
Ti ×1; neighbours 6 O at 1.85–2.08 Å
Ti ×1; neighbours 6 O at 1.82–2.07 Å
Ti ×1; neighbours 6 O at 1.87–2.04 Å
Cr ×1; neighbours 6 O at 1.96 Å
Cr ×1; neighbours 6 O at 1.95–1.99 Å
Cr ×1; neighbours 6 O at 1.96–1.98 Å
O ×1; neighbours 2 Ti at 1.90–1.94 Å, 1 Li at 2.33 Å, 2 La at 2.69–2.76 Å
O ×1; neighbours 2 Ti at 1.82–1.98 Å, 2 La at 2.73 Å
O ×1; neighbours 1 Cr at 1.98 Å, 1 Ti at 2.03 Å, 4 La at 2.43–3.11 Å
O ×1; neighbours 2 Ti at 1.85–2.09 Å, 1 Li at 2.14 Å, 2 La at 2.58–2.88 Å
O ×1; neighbours 1 Ti at 1.92 Å, 1 Cr at 1.98 Å, 1 Li at 2.37 Å, 3 La at 2.51–3.01 Å
O ×1; neighbours 2 Ti at 1.85–2.08 Å, 1 Li at 2.15 Å, 2 La at 2.55–2.90 Å
O ×1; neighbours 2 Ti at 1.87–2.09 Å, 1 Li at 2.15 Å, 2 La at 2.57–2.77 Å
O ×1; neighbours 2 Cr at 1.97 Å, 4 La at 2.44–3.20 Å
O ×1; neighbours 2 Ti at 1.93–2.04 Å, 3 La at 2.52–3.07 Å
O ×1; neighbours 2 Ti at 1.85–2.06 Å, 1 Li at 2.14 Å, 2 La at 2.54–2.94 Å
O ×1; neighbours 2 Ti at 1.84–2.03 Å, 2 La at 2.50–2.84 Å
O ×1; neighbours 2 Ti at 1.86–2.08 Å, 1 Li at 2.12 Å, 2 La at 2.56–2.91 Å
O ×1; neighbours 2 Cr at 1.97 Å, 4 La at 2.44–3.19 Å
O ×1; neighbours 2 Ti at 1.94 Å, 3 La at 2.59–2.98 Å
O ×1; neighbours 1 Cr at 1.97 Å, 1 Ti at 1.97 Å, 3 La at 2.46–3.05 Å
O ×1; neighbours 1 Ti at 1.87 Å, 1 Cr at 1.95 Å, 1 Li at 2.29 Å, 2 La at 2.68–2.78 Å
O ×1; neighbours 2 Ti at 1.90–1.95 Å, 1 Li at 2.22 Å, 2 La at 2.71–2.74 Å
O ×1; neighbours 1 Cr at 1.96 Å, 1 Ti at 2.06 Å, 4 La at 2.42–3.11 Å
O ×1; neighbours 2 Ti at 1.90–1.96 Å, 2 La at 2.30–3.22 Å
O ×1; neighbours 2 Ti at 1.82–2.00 Å, 2 La at 2.40–3.13 Å
O ×1; neighbours 2 Cr at 1.97 Å, 4 La at 2.41–3.12 Å
O ×1; neighbours 2 Ti at 1.85–2.08 Å, 1 Li at 2.12 Å, 2 La at 2.58–2.87 Å
O ×1; neighbours 1 Ti at 1.93 Å, 1 Cr at 1.99 Å, 1 Li at 2.14 Å, 3 La at 2.62–3.11 Å
O ×1; neighbours 2 Ti at 1.86–2.10 Å, 1 Li at 2.09 Å, 2 La at 2.55–2.85 Å
O ×1; neighbours 2 Ti at 1.98 Å, 3 La at 2.50–3.04 Å
O ×1; neighbours 2 Ti at 1.87–2.09 Å, 1 Li at 2.14 Å, 2 La at 2.56–2.80 Å
O ×1; neighbours 2 Cr at 1.96 Å, 4 La at 2.43–3.13 Å
O ×1; neighbours 2 Ti at 1.85–2.09 Å, 1 Li at 2.13 Å, 2 La at 2.56–2.89 Å
O ×1; neighbours 2 Ti at 1.87–2.08 Å, 1 Li at 2.13 Å, 2 La at 2.59–2.82 Å
O ×1; neighbours 2 Ti at 1.88–2.00 Å, 3 La at 2.66–2.84 Å
O ×1; neighbours 1 Cr at 1.96 Å, 1 Ti at 1.99 Å, 3 La at 2.47–2.81 Å
O ×1; neighbours 2 Ti at 1.83–2.04 Å, 2 La at 2.49–2.85 Å
O ×1; neighbours 2 Cr at 1.97 Å, 4 La at 2.43–3.10 Å
O ×1; neighbours 2 Ti at 1.90 Å, 2 La at 2.32–3.20 Å
O ×1; neighbours 2 Ti at 1.86–1.96 Å, 2 La at 2.34–3.19 Å
O ×1; neighbours 1 Cr at 1.96 Å, 1 Ti at 2.07 Å, 4 La at 2.43–3.10 Å
Volume 687.1 Å³ per formula unit, formation energy -18901 kJ/mol

* * *

Relaxed crystal structures (±3 kJ/mol per atom)

### SmN3S3O9
Space group P6_3/m (No. 176), 32 atoms in the conventional cell
Cell: a = 9.723 Å, c = 5.756 Å
Sm ×2 at 0.3333 0.6667 0.7500; neighbours 9 O at 2.40–2.51 Å
S ×6 at 0.4047 0.3197 0.7500; neighbours 3 O at 1.44 Å, 1 N at 1.68 Å
N ×6 at 0.2697 0.1255 0.7500; neighbours 1 S at 1.68 Å
O ×6 at 0.0859 0.6877 0.7500; neighbours 1 S at 1.44 Å, 1 Sm at 2.51 Å
O ×12 at 0.4965 0.3452 0.5405; neighbours 1 S at 1.45 Å, 1 Sm at 2.40 Å
Volume 235.6 Å³ per formula unit, formation energy -1360 kJ/mol

### TlAgPbAs2S5
Space group P1 (No. 1), 100 atoms in the conventional cell
Cell: a = 7.876 Å, b = 8.083 Å, c = 40.679 Å, α = 91.94 °, β = 92.64 °, γ = 113.76 °
Tl: neighbours 6 to 8 S at 2.91–3.62 Å
Ag: neighbours 4 S at 2.48–3.01 Å
As: neighbours 3 S at 2.20–2.33 Å
Pb: neighbours 4 to 8 S at 2.72–3.42 Å
S: neighbours 1 to 2 As at 2.20–2.33 Å, 0 to 3 Pb at 2.72–3.42 Å, 0 to 3 Tl at 2.91–3.62 Å, 0 to 2 Ag at 2.48–3.01 Å
Volume 236.4 Å³ per formula unit, formation energy -265 kJ/mol

### Na3ZnZrP3O12
Space group Cc (No. 9), 80 atoms in the conventional cell
Cell: a = 15.334 Å, b = 8.887 Å, c = 9.027 Å, β = 123.38 °
Na ×4 at 0.8020 0.1628 0.9457; neighbours 5 O at 2.28–2.52 Å
Na ×4 at 0.5117 0.1148 0.7699; neighbours 8 O at 2.44–2.78 Å
Na ×4 at 0.1646 0.9423 0.1887; neighbours 6 O at 2.28–2.69 Å
Zr ×4 at 0.3952 0.2536 0.9527; neighbours 6 O at 2.03–2.11 Å
Zn ×4 at 0.5914 0.2432 0.5501; neighbours 6 O at 1.98–2.18 Å
P ×4 at 0.5005 0.4543 0.7616; neighbours 4 O at 1.50–1.56 Å
P ×4 at 0.3558 0.8894 0.7743; neighbours 4 O at 1.51–1.56 Å
P ×4 at 0.6375 0.8912 0.7503; neighbours 4 O at 1.50–1.56 Å
O ×4 at 0.6502 0.0559 0.7237; neighbours 1 P at 1.51 Å, 1 Zn at 2.12 Å, 2 Na at 2.28–2.44 Å
O ×4 at 0.3544 0.0639 0.7901; neighbours 1 P at 1.56 Å, 1 Zr at 2.09 Å, 2 Na at 2.53–2.56 Å
O ×4 at 0.9330 0.0476 0.5879; neighbours 1 P at 1.56 Å, 1 Zr at 2.04 Å, 1 Na at 2.52 Å
O ×4 at 0.5550 0.5550 0.9215; neighbours 1 P at 1.50 Å, 1 Zn at 2.04 Å, 1 Na at 2.28 Å
O ×4 at 0.2490 0.8294 0.7133; neighbours 1 P at 1.51 Å, 1 Zn at 2.16 Å, 2 Na at 2.32–2.35 Å
O ×4 at 0.7387 0.8026 0.8077; neighbours 1 P at 1.55 Å, 1 Zr at 2.05 Å, 1 Na at 2.42 Å
O ×4 at 0.3833 0.8627 0.6349; neighbours 1 P at 1.55 Å, 1 Zr at 2.03 Å, 1 Na at 2.78 Å
O ×4 at 0.6094 0.8793 0.8855; neighbours 1 P at 1.50 Å, 1 Zn at 1.98 Å, 1 Na at 2.45 Å
O ×4 at 0.4381 0.8220 0.9529; neighbours 1 P at 1.52 Å, 1 Zn at 2.09 Å, 2 Na at 2.49 Å
O ×4 at 0.5522 0.8128 0.5743; neighbours 1 P at 1.56 Å, 1 Zr at 2.11 Å, 2 Na at 2.54–2.69 Å
O ×4 at 0.5785 0.3580 0.7507; neighbours 1 P at 1.52 Å, 1 Zn at 2.18 Å, 2 Na at 2.44 Å
O ×4 at 0.4195 0.3497 0.7639; neighbours 1 P at 1.56 Å, 1 Zr at 2.11 Å, 2 Na at 2.41–2.51 Å
Volume 256.8 Å³ per formula unit, formation energy -5212 kJ/mol